# Mixtures of solids and their lowest-energy products at 0 K (calculated, machine-learned potential)

Tb2Te3 + 3 Ca ⟶ 2 Tb + 3 CaTe   -3.21 ± 0.3 eV
Lu2Se3 + Os: no products of lower energy found
V2O5 + Tl2O3: no products of lower energy found
Bi2O3 + Pt: no products of lower energy found

---

HoBr3 + CeBr3: no products of lower energy found
ErF3 + Y ⟶ Er + YF3   -6 ± 2 kcal/mol

---

Er2S3 + Fe: no products of lower energy found
LuCl3 + Nb: no products of lower energy found
FeCl3 + CrCl3: no products of lower energy found
Sb2O3 + 2 Tb → 2 Sb + Tb2O3   −1145 ± 13 kJ/mol